Relaxed crystal structures (computed, ±0.03 eV per atom)

LiV4O8
Space group C2/m (No. 12), 26 atoms in the conventional cell
Cell: a = 12.411 Å, b = 3.739 Å, c = 6.255 Å, β = 107.86 °
Li ×2 at 0.0000 0.0000 0.5000; neighbours 4 O at 1.87–1.98 Å
V ×4 at 0.0961 0.0000 0.1626; neighbours 6 O at 1.88–2.05 Å, 1 V at 2.62 Å
V ×4 at 0.2100 0.0000 0.7843; neighbours 6 O at 1.68–2.13 Å
O ×4 at 0.1514 0.0000 0.5044; neighbours 2 V at 1.68–2.04 Å, 1 Li at 1.87 Å
O ×4 at 0.2575 0.0000 0.1422; neighbours 4 V at 1.94–2.13 Å
O ×4 at 0.0548 0.0000 0.8318; neighbours 3 V at 1.88–2.04 Å, 1 Li at 1.98 Å
O ×4 at 0.3723 0.0000 0.8192; neighbours 3 V at 1.91–1.96 Å
Volume 138.1 Å³ per formula unit, formation energy -32.09 eV per formula unit

Li2V5O10
Space group P-1 (No. 2), 34 atoms in the conventional cell
Cell: a = 5.005 Å, b = 7.975 Å, c = 9.959 Å, α = 111.39 °, β = 102.77 °, γ = 93.74 °
Li ×2 at 0.6289 0.6865 0.0936; neighbours 5 O at 1.91–2.44 Å
Li ×2 at 0.1305 0.1974 0.5973; neighbours 5 O at 1.95–2.35 Å
V ×1 at 0.0000 0.5000 0.5000; neighbours 6 O at 1.97–2.04 Å
V ×1 at 0.5000 0.0000 0.0000; neighbours 6 O at 1.98–2.04 Å
V ×2 at 0.2921 0.5931 0.2771; neighbours 6 O at 1.78–2.15 Å, 1 V at 2.80 Å
V ×2 at 0.7998 0.0869 0.7692; neighbours 6 O at 1.69–2.24 Å, 1 V at 2.80 Å
V ×2 at 0.0538 0.2115 0.1006; neighbours 6 O at 1.74–2.10 Å
V ×2 at 0.5568 0.7063 0.6032; neighbours 6 O at 1.90–2.09 Å
O ×2 at 0.6301 0.5423 0.4086; neighbours 4 V at 1.98–2.09 Å, 1 Li at 2.35 Å
O ×2 at 0.1279 0.0388 0.9076; neighbours 4 V at 1.98–2.10 Å, 1 Li at 2.44 Å
O ×2 at 0.9925 0.7028 0.2125; neighbours 2 V at 1.84–1.89 Å, 2 Li at 1.91–2.02 Å
O ×2 at 0.4991 0.2088 0.7208; neighbours 2 V at 1.83–1.91 Å, 2 Li at 1.95–2.00 Å
O ×2 at 0.0899 0.3645 0.3024; neighbours 4 V at 1.89–2.15 Å
O ×2 at 0.6002 0.8792 0.8101; neighbours 4 V at 1.97–2.09 Å
O ×2 at 0.2711 0.7806 0.0032; neighbours 3 V at 1.74–2.24 Å, 1 Li at 2.13 Å
O ×2 at 0.7916 0.2973 0.5218; neighbours 3 V at 1.90–2.02 Å, 1 Li at 2.03 Å
O ×2 at 0.2872 0.4144 0.1053; neighbours 2 V at 1.78–1.91 Å, 1 Li at 2.00 Å
O ×2 at 0.7900 0.9256 0.6003; neighbours 2 V at 1.69–2.05 Å, 1 Li at 2.00 Å
Volume 178.1 Å³ per formula unit, formation energy -41.95 eV per formula unit

LiVO2
Space group P-1 (No. 2), 16 atoms in the conventional cell
Cell: a = 5.796 Å, b = 5.837 Å, c = 5.849 Å, α = 88.25 °, β = 60.75 °, γ = 60.96 °
Li ×2 at 0.2622 0.0570 0.9434; neighbours 4 O at 1.81–2.24 Å
Li ×1 at 0.5000 0.0000 0.5000; neighbours 6 O at 2.09–2.16 Å
Li ×1 at 0.0000 0.5000 0.0000; neighbours 6 O at 2.09–2.16 Å
V ×1 at 0.5000 0.5000 0.0000; neighbours 6 O at 2.00–2.12 Å
V ×1 at 0.5000 0.5000 0.5000; neighbours 6 O at 1.97–2.07 Å
V ×1 at 0.0000 0.0000 0.5000; neighbours 6 O at 1.99–2.11 Å
V ×1 at 0.0000 0.5000 0.5000; neighbours 6 O at 1.98–2.02 Å
O ×2 at 0.5066 0.2501 0.7595; neighbours 3 V at 2.03–2.11 Å, 3 Li at 2.10–2.16 Å
O ×2 at 0.9950 0.2474 0.7433; neighbours 3 V at 2.02–2.12 Å, 3 Li at 2.15–2.24 Å
O ×2 at 0.5345 0.7125 0.7242; neighbours 2 Li at 1.81–2.09 Å, 3 V at 1.97–2.00 Å
O ×2 at 0.9619 0.2736 0.2864; neighbours 2 Li at 1.81–2.09 Å, 3 V at 1.97–2.00 Å
Volume 36.3 Å³ per formula unit, formation energy -9.77 eV per formula unit